## Relaxed crystal structure (computed, ±0.7 kcal/mol per atom)

LiTi2P3O12
Space group C2 (No. 5), 72 atoms in the conventional cell
Cell: a = 14.610 Å, b = 8.499 Å, c = 8.452 Å, β = 124.89 °
Li ×4 at 0.7493 0.7370 0.7484; neighbours 6 O at 2.22–2.23 Å
Ti ×4 at 0.8913 0.2366 0.1085; neighbours 6 O at 1.88–1.97 Å
Ti ×4 at 0.8914 0.7366 0.6088; neighbours 6 O at 1.88–1.97 Å
P ×2 at 0.0000 0.5284 0.0000; neighbours 4 O at 1.52 Å
P ×4 at 0.3540 0.3826 0.2082; neighbours 4 O at 1.52 Å
P ×4 at 0.3541 0.5907 0.7081; neighbours 4 O at 1.52 Å
P ×2 at 0.0000 0.4448 0.5000; neighbours 4 O at 1.52 Å
O ×4 at 0.6542 0.6427 0.1273; neighbours 1 P at 1.53 Å, 1 Ti at 1.88 Å
O ×4 at 0.0335 0.1429 0.2479; neighbours 1 P at 1.53 Å, 1 Ti at 1.88 Å
O ×4 at 0.9396 0.4242 0.0601; neighbours 1 P at 1.53 Å, 1 Ti at 1.88 Å
O ×4 at 0.0886 0.6314 0.1654; neighbours 1 P at 1.52 Å, 1 Ti at 1.97 Å, 1 Li at 2.23 Å
O ×4 at 0.7358 0.3071 0.9834; neighbours 1 P at 1.52 Å, 1 Ti at 1.97 Å, 1 Li at 2.23 Å
O ×4 at 0.3410 0.5610 0.1939; neighbours 1 P at 1.52 Å, 1 Ti at 1.97 Å, 1 Li at 2.22 Å
O ×4 at 0.3409 0.4122 0.6938; neighbours 1 P at 1.52 Å, 1 Ti at 1.97 Å, 1 Li at 2.22 Å
O ×4 at 0.7358 0.6662 0.4835; neighbours 1 P at 1.52 Å, 1 Ti at 1.97 Å, 1 Li at 2.22 Å
O ×4 at 0.0886 0.3418 0.6653; neighbours 1 P at 1.52 Å, 1 Ti at 1.97 Å, 1 Li at 2.22 Å
O ×4 at 0.1542 0.8305 0.6272; neighbours 1 P at 1.53 Å, 1 Ti at 1.88 Å
O ×4 at 0.9397 0.5490 0.5603; neighbours 1 P at 1.53 Å, 1 Ti at 1.88 Å
O ×4 at 0.0335 0.8304 0.7478; neighbours 1 P at 1.53 Å, 1 Ti at 1.88 Å
Volume 215.2 Å³ per formula unit, formation energy -1174 kcal/mol